Lowest-energy products of mixtures of solids, 0 K (computed)

PdF2 + 2 Ag -> Pd + 2 AgF   -11 ± 2 kcal/mol
CdS + 2 Rb -> Cd + Rb2S   -47 ± 3 kcal/mol
6 HI + 2 Ho -> 3 H2 + 2 HoI3   -278 ± 17 kcal/mol

2 ScI3 + 3 Ca ⟶ 2 Sc + 3 CaI2   -146 ± 5 kcal/mol
ZrO2 + ReO2: no products of lower energy found

2 Bi2Se3 + 3 Pb = Bi4Se3 + 3 PbSe   -1.64 ± 0.5 eV
GaCl3 + Lu = Ga + LuCl3   -4.47 ± 0.1 eV
SrS + Ac2S3: no products of lower energy found
HBr + WBr4: no products of lower energy found
NaI + Lu: no products of lower energy found
TcBr4 + 2 Ca = Tc + 2 CaBr2   -11.76 ± 0.14 eV